# Crystal structures (computed, ±0.05 eV per atom)

### Gd2SbO2
Space group I4/mmm (No. 139), 10 atoms in the conventional cell
Cell: a = 3.858 Å, c = 13.213 Å
Gd ×4 at 0.5000 0.5000 0.8375; neighbours 4 O at 2.25 Å, 4 Sb at 3.47 Å
Sb ×2 at 0.5000 0.5000 0.5000; neighbours 8 Gd at 3.47 Å
O ×4 at 0.5000 0.0000 0.7500; neighbours 4 Gd at 2.25 Å
Volume 98.3 Å³ per formula unit, formation energy -14.70 eV per formula unit

---

### CeH8S2O12
Space group Fddd (No. 70), 184 atoms in the conventional cell, origin choice 2
Cell: a = 5.570 Å, b = 12.051 Å, c = 26.617 Å
Ce ×8 at 0.3750 0.8750 0.3750; neighbours 8 O at 2.29–2.36 Å
H ×32 at 0.5537 0.7470 0.9448; neighbours 1 O at 0.98 Å
H ×32 at 0.6232 0.8498 0.9777; neighbours 1 O at 0.98 Å
S ×16 at 0.1250 0.6250 0.3188; neighbours 4 O at 1.46–1.48 Å
O ×32 at 0.0973 0.5268 0.3519; neighbours 1 S at 1.48 Å, 1 Ce at 2.29 Å
O ×32 at 0.3391 0.6081 0.2881; neighbours 1 S at 1.46 Å
O ×32 at 0.6451 0.8162 0.9444; neighbours 2 H at 0.98 Å, 1 Ce at 2.36 Å
Volume 223.3 Å³ per formula unit, formation energy -37.50 eV per formula unit

---

### MgMoW2Te4S2
Space group Cm (No. 8), 20 atoms in the conventional cell
Cell: a = 5.859 Å, b = 3.383 Å, c = 33.428 Å, β = 92.45 °
Mg ×2 at 0.2581 0.0000 0.7527; neighbours 1 S at 2.70 Å, 1 Te at 3.10 Å
Te ×2 at 0.3129 0.0000 0.9565; neighbours 3 Mo at 2.69 Å
Te ×2 at 0.3612 0.5000 0.4868; neighbours 3 W at 2.70 Å
Te ×2 at 0.2858 0.0000 0.8456; neighbours 3 Mo at 2.69 Å, 1 Mg at 3.10 Å
Te ×2 at 0.3341 0.5000 0.3756; neighbours 3 W at 2.69 Å
Mo ×2 at 0.1327 0.5000 0.9010; neighbours 6 Te at 2.69 Å, 6 Mo at 3.38 Å
W ×2 at 0.1810 0.0000 0.4311; neighbours 6 Te at 2.69 Å, 6 W at 3.38 Å
W ×2 at 0.3931 0.5000 0.6274; neighbours 6 S at 2.45 Å
S ×2 at 0.2156 0.0000 0.5829; neighbours 3 W at 2.45 Å
S ×2 at 0.2373 0.0000 0.6718; neighbours 3 W at 2.45 Å, 1 Mg at 2.70 Å
Volume 331.0 Å³ per formula unit, formation energy -2.97 eV per formula unit

---

### TiO2
Space group P1 (No. 1), 90 atoms in the conventional cell
Cell: a = 10.010 Å, b = 10.268 Å, c = 10.530 Å, α = 87.87 °, β = 86.11 °, γ = 88.90 °
Ti: neighbours 4 to 7 O at 1.67–2.81 Å, 0 to 2 Ti at 2.72–2.87 Å
O: neighbours 2 to 4 Ti at 1.67–2.81 Å
Volume 36.0 Å³ per formula unit, formation energy -9.22 eV per formula unit